Crystal structures (computed, ±0.05 eV/atom)

### ScOsGe
Space group P-62m (No. 189), 9 atoms in the conventional cell
Cell: a = 6.920 Å, c = 3.461 Å
Sc ×3; neighbours 5 Ge at 2.73–2.78 Å, 6 Os at 2.94–2.99 Å, 6 Sc at 3.46–3.65 Å
Ge ×2; neighbours 3 Os at 2.62 Å, 6 Sc at 2.73 Å
Ge ×1; neighbours 6 Os at 2.47 Å, 3 Sc at 2.78 Å
Os ×3; neighbours 4 Ge at 2.47–2.62 Å, 6 Sc at 2.94–2.99 Å, 4 Os at 3.05–3.46 Å
Volume 47.8 Å³ per formula unit, formation energy -0.663 eV/atom

### YC3O8
Space group P2_12_12_1 (No. 19), 48 atoms in the conventional cell
Cell: a = 6.934 Å, b = 7.699 Å, c = 11.523 Å
Y ×4; neighbours 8 O at 2.26–2.47 Å
C ×4; neighbours 3 O at 1.24–1.29 Å
C ×4; neighbours 2 O at 1.15–1.17 Å
C ×4; neighbours 3 O at 1.26–1.32 Å
O ×4; neighbours 1 C at 1.24 Å, 1 Y at 2.32 Å
O ×4; neighbours 1 C at 1.27 Å, 1 Y at 2.42 Å
O ×4; neighbours 1 C at 1.15 Å
O ×4; neighbours 1 C at 1.17 Å, 1 Y at 2.45 Å
O ×4; neighbours 1 C at 1.27 Å, 1 Y at 2.26 Å
O ×4; neighbours 1 C at 1.26 Å, 1 Y at 2.26 Å
O ×4; neighbours 1 C at 1.29 Å, 1 Y at 2.47 Å
O ×4; neighbours 1 C at 1.32 Å, 2 Y at 2.39 Å
Volume 153.8 Å³ per formula unit, formation energy -1.840 eV/atom

### Ba2W3O8
Space group Pmmm (No. 47), 13 atoms in the conventional cell
Cell: a = 3.895 Å, b = 3.908 Å, c = 11.781 Å
Ba ×2; neighbours 12 O at 2.70–3.09 Å
W ×2; neighbours 5 O at 1.97–2.83 Å, 1 W at 2.35 Å
W ×1; neighbours 6 O at 1.89–1.95 Å
O ×2; neighbours 2 W at 2.00 Å, 2 Ba at 2.70 Å
O ×2; neighbours 2 W at 1.97 Å, 2 Ba at 2.83 Å
O ×1; neighbours 2 W at 1.95 Å, 4 Ba at 3.09 Å
O ×2; neighbours 2 W at 1.89–2.83 Å, 4 Ba at 2.80 Å
O ×1; neighbours 2 W at 1.95 Å, 4 Ba at 3.08 Å
Volume 179.3 Å³ per formula unit, formation energy -2.443 eV/atom

### Ti2CoSi
Space group F-43m (No. 216), 16 atoms in the conventional cell
Cell: a = 6.010 Å
Ti ×4; neighbours 4 Si at 2.60 Å, 4 Ti at 2.60 Å, 6 Co at 3.01 Å
Ti ×4; neighbours 4 Ti at 2.60 Å, 4 Co at 2.60 Å, 6 Si at 3.01 Å
Co ×4; neighbours 10 Ti at 2.60–3.01 Å, 4 Si at 2.60 Å
Si ×4; neighbours 4 Co at 2.60 Å, 10 Ti at 2.60–3.01 Å
Volume 54.3 Å³ per formula unit, formation energy -0.287 eV/atom